# Relaxed crystal structures (calculated, ±0.03 eV per atom)

### SnP4O12
Space group C2/c (No. 15), 68 atoms in the conventional cell
Cell: a = 11.695 Å, b = 8.295 Å, c = 9.854 Å, β = 117.51 °
Sn ×4 at 0.2500 0.7500 0.0000; neighbours 6 O at 2.00–2.04 Å
P ×8 at 0.5146 0.2377 0.4761; neighbours 4 O at 1.44–1.63 Å
P ×8 at 0.3175 0.0007 0.8018; neighbours 4 O at 1.49–1.57 Å
O ×8 at 0.4440 0.0983 0.3474; neighbours 2 P at 1.57–1.63 Å
O ×8 at 0.2279 0.4393 0.3571; neighbours 1 P at 1.49 Å, 1 Sn at 2.04 Å
O ×8 at 0.4395 0.2386 0.5681; neighbours 1 P at 1.53 Å, 1 Sn at 2.00 Å
O ×8 at 0.2794 0.6007 0.1762; neighbours 1 P at 1.50 Å, 1 Sn at 2.03 Å
O ×8 at 0.1462 0.3549 0.0831; neighbours 2 P at 1.57–1.60 Å
O ×8 at 0.0400 0.1194 0.9119; neighbours 1 P at 1.44 Å
Volume 212.0 Å³ per formula unit, formation energy -38.77 eV per formula unit

---

### SnPO4
Space group Pna2_1 (No. 33), 48 atoms in the conventional cell
Cell: a = 7.776 Å, b = 18.004 Å, c = 4.781 Å
Sn ×4 at 0.0544 0.7721 0.5586; neighbours 3 O at 2.12–2.23 Å
Sn ×4 at 0.1886 0.5433 0.4781; neighbours 6 O at 1.95–2.50 Å
P ×4 at 0.2666 0.6569 0.9486; neighbours 4 O at 1.52–1.56 Å
P ×4 at 0.2333 0.4358 0.9258; neighbours 4 O at 1.50–1.58 Å
O ×4 at 0.0490 0.4535 0.8054; neighbours 1 P at 1.58 Å, 2 Sn at 2.02–2.50 Å
O ×4 at 0.1287 0.6087 0.7966; neighbours 1 P at 1.56 Å, 1 Sn at 1.98 Å
O ×4 at 0.0583 0.1450 0.3133; neighbours 1 P at 1.52 Å, 1 Sn at 2.12 Å
O ×4 at 0.1540 0.9860 0.2405; neighbours 1 P at 1.54 Å, 1 Sn at 2.03 Å
O ×4 at 0.2095 0.7376 0.9295; neighbours 1 P at 1.52 Å, 1 Sn at 2.23 Å
O ×4 at 0.2269 0.8545 0.4096; neighbours 1 P at 1.50 Å, 1 Sn at 2.12 Å
O ×4 at 0.2239 0.1305 0.7582; neighbours 1 P at 1.56 Å, 1 Sn at 2.01 Å
O ×4 at 0.2420 0.4601 0.2302; neighbours 1 P at 1.52 Å, 1 Sn at 1.95 Å
Volume 83.7 Å³ per formula unit, formation energy -12.99 eV per formula unit

---

### Sn2P3O10
Space group C2/c (No. 15), 60 atoms in the conventional cell
Cell: a = 11.079 Å, b = 10.302 Å, c = 9.016 Å, β = 123.31 °
Sn ×8 at 0.8465 0.5201 0.4361; neighbours 4 O at 2.07–2.19 Å
P ×8 at 0.8383 0.7747 0.3441; neighbours 4 O at 1.51–1.62 Å
P ×4 at 0.0000 0.9372 0.2500; neighbours 4 O at 1.50–1.57 Å
O ×8 at 0.6340 0.5158 0.3649; neighbours 1 P at 1.50 Å, 1 Sn at 2.07 Å
O ×8 at 0.9816 0.8440 0.3739; neighbours 2 P at 1.57–1.62 Å
O ×8 at 0.8073 0.6523 0.2305; neighbours 1 P at 1.54 Å, 1 Sn at 2.14 Å
O ×8 at 0.7778 0.6229 0.7373; neighbours 1 P at 1.51 Å, 1 Sn at 2.11 Å
O ×8 at 0.8820 0.7225 0.5234; neighbours 1 P at 1.51 Å, 1 Sn at 2.19 Å
Volume 215.0 Å³ per formula unit, formation energy -30.90 eV per formula unit

---

### Sn2P3O10
Space group P-1 (No. 2), 30 atoms in the conventional cell
Cell: a = 5.096 Å, b = 9.100 Å, c = 9.272 Å, α = 88.46 °, β = 86.98 °, γ = 75.01 °
Sn ×2 at 0.0533 0.7034 0.9956; neighbours 3 O at 2.11–2.21 Å
Sn ×2 at 0.0385 0.6329 0.5566; neighbours 5 O at 2.02–2.15 Å, 1 Sn at 2.79 Å
P ×2 at 0.2588 0.1291 0.7192; neighbours 4 O at 1.49–1.58 Å
P ×2 at 0.4991 0.6158 0.2630; neighbours 4 O at 1.50–1.61 Å
P ×2 at 0.5798 0.1983 0.2641; neighbours 4 O at 1.50–1.60 Å
O ×2 at 0.0408 0.1245 0.8326; neighbours 1 P at 1.50 Å, 1 Sn at 2.21 Å
O ×2 at 0.1739 0.1893 0.5729; neighbours 1 P at 1.49 Å, 1 Sn at 2.09 Å
O ×2 at 0.3156 0.3068 0.3125; neighbours 1 P at 1.50 Å, 1 Sn at 2.08 Å
O ×2 at 0.3705 0.6316 0.4133; neighbours 1 P at 1.50 Å, 1 Sn at 2.09 Å
O ×2 at 0.3345 0.5840 0.1438; neighbours 1 P at 1.50 Å, 1 Sn at 2.11 Å
O ×2 at 0.2226 0.4983 0.7371; neighbours 1 P at 1.53 Å, 1 Sn at 2.15 Å
O ×2 at 0.3653 0.7922 0.8976; neighbours 1 P at 1.52 Å, 1 Sn at 2.12 Å
O ×2 at 0.1735 0.7943 0.6533; neighbours 1 P at 1.52 Å, 1 Sn at 2.02 Å
O ×2 at 0.4622 0.9676 0.7006; neighbours 2 P at 1.57–1.60 Å
O ×2 at 0.4488 0.2216 0.7815; neighbours 2 P at 1.58–1.61 Å
Volume 207.4 Å³ per formula unit, formation energy -33.36 eV per formula unit

---

### SnP2O6
Space group P2_1/c (No. 14), 72 atoms in the conventional cell
Cell: a = 7.796 Å, b = 7.512 Å, c = 17.204 Å, β = 91.83 °
Sn ×4 at 0.0698 0.3996 0.3881; neighbours 5 O at 2.14–2.56 Å
Sn ×4 at 0.4460 0.8740 0.1663; neighbours 5 O at 2.16–2.89 Å
P ×4 at 0.1211 0.5085 0.1901; neighbours 4 O at 1.48–1.59 Å
P ×4 at 0.2600 0.2419 0.0857; neighbours 4 O at 1.47–1.59 Å
P ×4 at 0.2469 0.9843 0.3587; neighbours 4 O at 1.47–1.60 Å
P ×4 at 0.3801 0.7050 0.4609; neighbours 4 O at 1.48–1.58 Å
O ×4 at 0.0628 0.9215 0.3270; neighbours 2 P at 1.59 Å
O ×4 at 0.1197 0.2016 0.0292; neighbours 1 P at 1.47 Å, 1 Sn at 2.56 Å
O ×4 at 0.1152 0.7054 0.1787; neighbours 1 P at 1.49 Å, 2 Sn at 2.33–2.89 Å
O ×4 at 0.1861 0.4376 0.2659; neighbours 1 P at 1.48 Å, 1 Sn at 2.33 Å
O ×4 at 0.2330 0.4345 0.1220; neighbours 2 P at 1.58 Å
O ×4 at 0.2390 0.1752 0.3829; neighbours 1 P at 1.50 Å, 1 Sn at 2.14 Å
O ×4 at 0.2642 0.8707 0.4370; neighbours 2 P at 1.58 Å
O ×4 at 0.2954 0.1142 0.1517; neighbours 1 P at 1.51 Å, 1 Sn at 2.16 Å
O ×4 at 0.3375 0.8370 0.0422; neighbours 1 P at 1.48 Å, 1 Sn at 2.29 Å
O ×4 at 0.3597 0.5571 0.4027; neighbours 1 P at 1.50 Å, 2 Sn at 2.39–2.56 Å
O ×4 at 0.3806 0.9318 0.3046; neighbours 1 P at 1.47 Å, 1 Sn at 2.49 Å
O ×4 at 0.4315 0.2821 0.0409; neighbours 2 P at 1.58 Å
Volume 125.9 Å³ per formula unit, formation energy -20.08 eV per formula unit

---

### Sn3P4O14
Space group P-1 (No. 2), 21 atoms in the conventional cell
Cell: a = 5.452 Å, b = 6.990 Å, c = 9.032 Å, α = 90.72 °, β = 96.59 °, γ = 111.79 °
Sn ×2 at 0.8476 0.6057 0.3268; neighbours 5 O at 2.13–2.91 Å
Sn ×1 at 0.0000 0.0000 0.0000; neighbours 6 O at 1.99–2.04 Å
P ×2 at 0.6517 0.3061 0.9580; neighbours 4 O at 1.48–1.59 Å
P ×2 at 0.7649 0.6440 0.7182; neighbours 4 O at 1.51–1.58 Å
O ×2 at 0.9260 0.8488 0.8022; neighbours 1 P at 1.51 Å, 1 Sn at 1.99 Å
O ×2 at 0.1942 0.8219 0.0911; neighbours 1 P at 1.53 Å, 1 Sn at 2.04 Å
O ×2 at 0.6473 0.8153 0.0638; neighbours 1 P at 1.52 Å, 1 Sn at 2.03 Å
O ×2 at 0.6788 0.4670 0.8313; neighbours 2 P at 1.58 Å, 1 Sn at 2.91 Å
O ×2 at 0.0674 0.4129 0.3848; neighbours 1 P at 1.52 Å, 2 Sn at 2.14–2.61 Å
O ×2 at 0.5083 0.6411 0.6338; neighbours 1 P at 1.51 Å, 1 Sn at 2.13 Å
O ×2 at 0.7601 0.4185 0.1062; neighbours 1 P at 1.48 Å, 1 Sn at 2.27 Å
Volume 316.9 Å³ per formula unit, formation energy -46.55 eV per formula unit